Lowest-energy products of mixtures of solids, 0 K (calculated)

2 XeF6 + 3 Th = 2 Xe + 3 ThF4   -1356 ± 8 kcal/mol
2 PbO + U = 2 Pb + UO2   -157 ± 2 kcal/mol
Bi2S3 + 6 Cs = 2 Bi + 3 Cs2S   -225 ± 9 kcal/mol

---

Ag2Se + Ho2Se3 -> 2 AgHoSe2
Formation energies (kJ/mol): Ag2Se -41.4; Ho2Se3 -1037.9; AgHoSe2 -551.7.
ΔE = 2×(-551.7) − 1×(-41.4) − 1×(-1037.9) ≈ -24 ± 20 kJ/mol

WO2 + BeO: no products of lower energy found

MoCl6 + 2 Tm -> Mo + 2 TmCl3
Formation energies (kJ/mol): MoCl6 -522.4; Tm 0.0; Mo 0.0; TmCl3 -1002.9.
ΔE = 1×(0.0) + 2×(-1002.9) − 1×(-522.4) − 2×(0.0) ≈ -1483 ± 17 kJ/mol

MoTe2 + ZnTe: no products of lower energy found

Li3N + SmN: no products of lower energy found

WBr6 + 2 SnBr2 -> 2 SnBr4 + WBr2
Formation energies (kJ/mol): WBr6 -297; SnBr2 -242; SnBr4 -371; WBr2 -152.
ΔE = 2×(-371) + 1×(-152) − 1×(-297) − 2×(-242) = -113 ± 9 kJ/mol

SnO2 + PbO2: no products of lower energy found

YbBr3 + AuBr3: no products of lower energy found

2 Pr2O3 + Sb2O5 -> Pr3SbO7 + PrSbO4
Formation energies (kJ/mol): Pr2O3 -1798; Sb2O5 -1018; Pr3SbO7 -3419; PrSbO4 -1535.
ΔE = 1×(-3419) + 1×(-1535) − 2×(-1798) − 1×(-1018) = -340 ± 30 kJ/mol

20 CrO3 + 10 HgO -> 3 O2 + 2 Cr5O12 + 10 HgCrO4
Formation energies (kJ/mol): CrO3 -586.6; HgO -89.7; O2 0.0; Cr5O12 -2968.4; HgCrO4 -716.1.
ΔE = 3×(0.0) + 2×(-2968.4) + 10×(-716.1) − 20×(-586.6) − 10×(-89.7) ≈ -469 ± 80 kJ/mol